# RGe (Cmcm), R = Pr, Nd, Sm, Eu, Gd, Tb, Dy, Ho, Er and Tm (computed, machine-learned potential, ±0.05 eV/atom)

| compound | a (Å) | b (Å) | c (Å) | volume per formula unit (Å³) | R–Ge distance (Å) | energy of formation (eV/atom) |
| --- | --- | --- | --- | --- | --- | --- |
| PrGe | 4.440 | 11.030 | 4.050 | 49.6 | 3.08 | −0.966 |
| NdGe | 4.404 | 10.964 | 4.026 | 48.6 | 3.06 | −0.976 |
| SmGe | 4.341 | 10.848 | 3.999 | 47.1 | 3.02 | −0.973 |
| EuGe | 4.661 | 11.184 | 4.079 | 53.2 | 3.19 | −0.759 |
| GdGe | 4.290 | 10.757 | 3.977 | 45.9 | 2.99 | −0.967 |
| TbGe | 4.256 | 10.680 | 3.955 | 44.9 | 2.96 | −0.979 |
| DyGe | 4.228 | 10.622 | 3.942 | 44.3 | 2.94 | −0.974 |
| HoGe | 4.205 | 10.567 | 3.926 | 43.6 | 2.92 | −0.975 |
| ErGe | 4.183 | 10.526 | 3.912 | 43.1 | 2.90 | −0.972 |
| TmGe | 4.172 | 10.488 | 3.894 | 42.6 | 2.89 | −0.947 |

* * *

# Crystal structures

Be3Ge
Space group I4/mmm (No. 139), 8 atoms in the conventional cell
Cell: a = 3.467 Å, c = 7.023 Å
Be ×4 at 0.0000 0.5000 0.2500; neighbours 4 Ge at 2.47 Å
Be ×2 at 0.5000 0.5000 0.0000; neighbours 4 Ge at 2.45 Å
Ge ×2 at 0.5000 0.5000 0.5000; neighbours 12 Be at 2.45–2.47 Å
Volume 42.2 Å³ per formula unit, formation energy 0.366 eV/atom

Ba2TiGe2O8
Space group P4bm (No. 100), 26 atoms in the conventional cell
Cell: a = 8.730 Å, c = 5.318 Å
Ba ×4 at 0.3286 0.8286 0.0140; neighbours 10 O at 2.71–3.49 Å
Ti ×2 at 0.5000 0.5000 0.4532; neighbours 5 O at 1.68–1.97 Å
Ge ×4 at 0.1319 0.6319 0.4895; neighbours 4 O at 1.71–1.78 Å
O ×2 at 0.5000 0.5000 0.7697; neighbours 1 Ti at 1.68 Å, 4 Ba at 3.49 Å
O ×4 at 0.3725 0.1275 0.8102; neighbours 1 Ge at 1.71 Å, 3 Ba at 2.71–2.85 Å
O ×8 at 0.5802 0.6989 0.3398; neighbours 1 Ge at 1.74 Å, 1 Ti at 1.97 Å, 2 Ba at 2.79–3.02 Å
O ×2 at 0.0000 0.5000 0.3538; neighbours 2 Ge at 1.78 Å, 2 Ba at 2.78 Å
Volume 202.7 Å³ per formula unit, formation energy -2.802 eV/atom

* * *

# Crystal structures (±0.05 eV per atom)

Ge
Space group Fd-3m (No. 227), 136 atoms in the conventional cell, origin choice 2
Cell: a = 15.181 Å
Ge ×8 at 0.8750 0.3750 0.8750; neighbours 4 Ge at 2.42 Å
Ge ×32 at 0.7169 0.0331 0.0331; neighbours 4 Ge at 2.42–2.44 Å
Ge ×96 at 0.8704 0.0674 0.0674; neighbours 4 Ge at 2.44–2.47 Å
Volume 25.7 Å³ per formula unit, formation energy 0.07 eV per formula unit

SrCaCrZrO6
Space group P1 (No. 1), 10 atoms in the conventional cell
Cell: a = 5.468 Å, b = 5.477 Å, c = 5.553 Å, α = 119.28 °, β = 119.33 °, γ = 90.11 °
Sr ×1 at 0.2502 0.7540 0.5021; neighbours 12 O at 2.48–3.11 Å
Ca ×1 at 0.7597 0.2371 0.4983; neighbours 11 O at 2.42–3.14 Å
Zr ×1 at 0.5011 0.5009 0.9999; neighbours 6 O at 2.06 Å
Cr ×1 at 0.9999 0.0015 0.0002; neighbours 6 O at 1.87–1.96 Å
O ×1 at 0.2154 0.2261 0.4882; neighbours 1 Cr at 1.96 Å, 1 Zr at 2.06 Å, 2 Ca at 2.52–2.95 Å, 2 Sr at 2.63–2.86 Å
O ×1 at 0.7740 0.7853 0.5121; neighbours 1 Cr at 1.96 Å, 1 Zr at 2.06 Å, 2 Ca at 2.51–2.97 Å, 2 Sr at 2.64–2.84 Å
O ×1 at 0.7152 0.1925 0.0128; neighbours 1 Cr at 1.89 Å, 1 Zr at 2.07 Å, 2 Ca at 2.47–3.11 Å, 2 Sr at 2.55–3.07 Å
O ×1 at 0.2967 0.8220 0.0172; neighbours 1 Cr at 1.89 Å, 1 Zr at 2.07 Å, 2 Ca at 2.48–3.14 Å, 2 Sr at 2.57–3.02 Å
O ×1 at 0.7881 0.6824 0.9464; neighbours 1 Cr at 1.90 Å, 1 Zr at 2.07 Å, 1 Ca at 2.42 Å, 2 Sr at 2.69–2.96 Å
O ×1 at 0.1998 0.2981 0.0229; neighbours 1 Cr at 1.87 Å, 1 Zr at 2.07 Å, 2 Sr at 2.48–3.11 Å, 2 Ca at 2.56–3.07 Å
Volume 119.9 Å³ per formula unit, formation energy −31.15 eV per formula unit

Tc2AlSb
Space group Imm2 (No. 44), 8 atoms in the conventional cell
Cell: a = 3.083 Å, b = 7.862 Å, c = 5.299 Å
Al ×2 at 0.5000 0.0000 0.8388; neighbours 6 Tc at 2.63–2.66 Å, 4 Sb at 3.00–3.13 Å
Tc ×4 at 0.5000 0.7447 0.1678; neighbours 3 Al at 2.63–2.66 Å, 3 Sb at 2.64–2.67 Å, 6 Tc at 3.07–3.08 Å
Sb ×2 at 0.0000 0.0000 0.3255; neighbours 6 Tc at 2.64–2.67 Å, 4 Al at 3.00–3.13 Å, 2 Sb at 3.08 Å
Volume 64.2 Å³ per formula unit, formation energy −0.27 eV per formula unit

Zr5Ga3
Space group P6_3/mcm (No. 193), 16 atoms in the conventional cell
Cell: a = 8.077 Å, c = 5.713 Å
Zr ×4 at 0.3333 0.6667 0.5000; neighbours 8 Zr at 2.86–3.44 Å, 6 Ga at 2.87 Å
Zr ×6 at 0.7591 0.0000 0.2500; neighbours 5 Ga at 2.77–3.11 Å, 10 Zr at 3.37–3.46 Å
Ga ×6 at 0.3934 0.0000 0.2500; neighbours 9 Zr at 2.77–3.11 Å
Volume 161.4 Å³ per formula unit, formation energy −4.61 eV per formula unit

Na4FeO5
Space group Cc (No. 9), 80 atoms in the conventional cell
Cell: a = 14.259 Å, b = 9.574 Å, c = 10.075 Å, β = 134.93 °
Na ×4 at 0.2839 0.8727 0.1049; neighbours 6 O at 2.25–2.86 Å
Na ×4 at 0.7856 0.1281 0.6149; neighbours 6 O at 2.23–2.95 Å
Na ×4 at 0.5744 0.6216 0.7894; neighbours 6 O at 2.28–2.91 Å
Na ×4 at 0.0696 0.6228 0.7957; neighbours 6 O at 2.28–2.63 Å
Na ×4 at 0.6792 0.1299 0.1988; neighbours 6 O at 2.24–2.57 Å
Na ×4 at 0.1863 0.1299 0.2055; neighbours 6 O at 2.21–2.66 Å
Na ×4 at 0.9763 0.8745 0.9075; neighbours 6 O at 2.30–2.59 Å
Na ×4 at 0.4877 0.1256 0.4257; neighbours 6 O at 2.22–2.48 Å
Fe ×4 at 0.8690 0.6006 0.9806; neighbours 5 O at 1.73–1.86 Å
Fe ×4 at 0.8601 0.0954 0.9916; neighbours 5 O at 1.73–1.87 Å
O ×4 at 0.8742 0.4205 0.9956; neighbours 1 Fe at 1.73 Å, 4 Na at 2.21–2.28 Å
O ×4 at 0.8682 0.0849 0.4967; neighbours 1 Fe at 1.73 Å, 4 Na at 2.23–2.30 Å
O ×4 at 0.7883 0.1228 0.0792; neighbours 1 Fe at 1.78 Å, 5 Na at 2.30–2.55 Å
O ×4 at 0.3012 0.1330 0.0822; neighbours 1 Fe at 1.86 Å, 5 Na at 2.34–2.66 Å
O ×4 at 0.0286 0.8692 0.7266; neighbours 1 Fe at 1.86 Å, 5 Na at 2.40–2.86 Å
O ×4 at 0.5164 0.1394 0.2320; neighbours 1 Fe at 1.86 Å, 5 Na at 2.26–2.95 Å
O ×4 at 0.2114 0.8753 0.2461; neighbours 1 Fe at 1.78 Å, 5 Na at 2.27–2.59 Å
O ×4 at 0.7112 0.1235 0.7520; neighbours 1 Fe at 1.78 Å, 5 Na at 2.26–2.48 Å
O ×4 at 0.4656 0.6298 0.9484; neighbours 1 Fe at 1.87 Å, 5 Na at 2.26–2.91 Å
O ×4 at 0.9627 0.6291 0.9266; neighbours 1 Fe at 1.78 Å, 5 Na at 2.26–2.63 Å
Volume 121.7 Å³ per formula unit, formation energy −14.43 eV per formula unit

LiMnPO4F
Space group Cc (No. 9), 64 atoms in the conventional cell
Cell: a = 12.931 Å, b = 6.093 Å, c = 9.746 Å, β = 120.06 °
Li ×4 at 0.7119 0.2561 0.6475; neighbours 4 O at 1.93–2.32 Å, 1 F at 1.94 Å
Li ×4 at 0.8015 0.3824 0.9869; neighbours 4 O at 1.89–2.27 Å, 1 F at 1.97 Å
Mn ×4 at 0.4942 0.6070 0.2655; neighbours 4 O at 1.88–2.27 Å, 2 F at 1.89–2.20 Å
Mn ×4 at 0.5907 0.7820 0.6233; neighbours 4 O at 1.89–2.27 Å, 2 F at 1.93–2.16 Å
P ×4 at 0.8231 0.8708 0.9544; neighbours 4 O at 1.48–1.57 Å
P ×4 at 0.4703 0.0962 0.3412; neighbours 4 O at 1.49–1.56 Å
O ×4 at 0.9403 0.8203 0.9496; neighbours 1 P at 1.57 Å, 2 Mn at 1.93–2.27 Å
O ×4 at 0.8545 0.3597 0.8336; neighbours 1 P at 1.49 Å, 2 Li at 1.93 Å
O ×4 at 0.7291 0.9331 0.7831; neighbours 1 P at 1.54 Å, 1 Mn at 1.92 Å, 1 Li at 2.32 Å
O ×4 at 0.5161 0.2943 0.2853; neighbours 1 P at 1.56 Å, 2 Mn at 1.92–2.27 Å
O ×4 at 0.5701 0.0502 0.5143; neighbours 1 P at 1.55 Å, 1 Mn at 1.89 Å, 1 Li at 2.06 Å
O ×4 at 0.4672 0.9102 0.2300; neighbours 1 P at 1.56 Å, 1 Mn at 1.88 Å, 1 Li at 2.27 Å
O ×4 at 0.3523 0.5739 0.0647; neighbours 1 P at 1.56 Å, 1 Mn at 1.91 Å, 1 Li at 2.01 Å
O ×4 at 0.2827 0.1844 0.0140; neighbours 1 P at 1.48 Å, 2 Li at 1.89–1.96 Å
F ×4 at 0.6395 0.6641 0.4541; neighbours 2 Mn at 1.89–2.16 Å, 1 Li at 1.97 Å
F ×4 at 0.6207 0.4770 0.6851; neighbours 2 Mn at 1.93–2.20 Å, 1 Li at 1.94 Å
Volume 83.1 Å³ per formula unit, formation energy −20.33 eV per formula unit

* * *

# G5Ge3 (P6_3/mcm), G = Sc, Ti, V and Mn (±0.05 eV/atom)

| compound | a (Å) | c (Å) | energy of formation (eV/atom) |
| --- | --- | --- | --- |
| Sc5Ge3 | 7.904 | 5.856 | -0.909 |
| Ti5Ge3 | 7.534 | 5.207 | -0.738 |
| V5Ge3 | 7.250 | 4.936 | -0.373 |
| Mn5Ge3 | 7.156 | 4.993 | -0.185 |

* * *

# GeT (I4mm), T = P, As and Sb (±0.05 eV per atom)

compound  a (Å)  c (Å)  T–Ge distance (Å)  formation energy from the elements (eV per formula unit)
GeP       3.522  5.650  2.38               0.11
GeAs      3.679  5.895  2.49               0.12
GeSb      3.947  6.293  2.68               0.27

* * *

# A2X3Ge5 (Ibam), formation energy in eV/atom (±0.05 eV/atom)

A \ X  Co      Rh      Ir
Pr     -0.667  -0.906  -0.825
Nd     -0.665  -0.900  -0.819
Tb             -0.863  -0.778